## Mg14CrSnO16 polymorphs (calculated, from a machine-learned potential, ±5 kcal/mol)

1) Pm, 314.3 Å³ per formula unit, energy above the lowest 0.0 kcal/mol; a = 4.285 Å, b = 8.472 Å, c = 8.658 Å, β = 90.8 °
   Mg: 6 O at 1.97–2.55 Å
   Cr: 6 O at 1.98–2.31 Å
   Sn: 6 O at 1.98–2.37 Å
   O: 4 to 6 Mg at 1.97–2.55 Å, 0 to 2 Sn at 1.98–2.37 Å, 0 to 2 Cr at 1.98–2.31 Å
2) Pm, 313.7 Å³ per formula unit, energy above the lowest 2.8 kcal/mol; a = 4.326 Å, b = 8.446 Å, c = 8.586 Å, β = 90.6 °
   Mg: 6 O at 1.96–2.46 Å
   Cr: 6 O at 2.08–2.22 Å
   Sn: 6 O at 1.97–2.38 Å
   O: 4 to 6 Mg at 1.96–2.46 Å, 0 to 2 Sn at 1.97–2.38 Å, 0 to 2 Cr at 2.08–2.22 Å

---

## Mg14CrSn polymorphs (±10 kJ/mol)

a) Amm2, 351.1 Å³ per formula unit, energy above the lowest 0.4 kJ/mol; a = 10.243 Å, b = 6.276 Å, c = 10.925 Å
   Mg: 8 to 12 Mg at 3.09–3.21 Å, 0 to 2 Sn at 3.10–3.18 Å, 0 to 2 Cr at 3.07–3.18 Å
   Cr: 10 Mg at 3.07–3.18 Å, 2 Sn at 3.14 Å
   Sn: 10 Mg at 3.10–3.18 Å, 2 Cr at 3.14 Å
b) P-6m2, 351.2 Å³ per formula unit, energy above the lowest 0.0 kJ/mol; a = 6.314 Å, c = 10.172 Å
   Mg: 10 to 12 Mg at 3.10–3.19 Å, 0 to 2 Sn at 3.15 Å, 0 to 2 Cr at 3.08–3.16 Å
   Cr: 12 Mg at 3.08–3.16 Å
   Sn: 12 Mg at 3.15 Å

---

## Relaxed crystal structures (±0.7 kcal/mol per atom)

### Li4Cr5Sn3O16
Space group P1 (No. 1), 28 atoms in the conventional cell
Cell: a = 5.955 Å, b = 5.967 Å, c = 9.431 Å, α = 89.48 °, β = 89.92 °, γ = 60.16 °
Li ×1 at 0.3335 0.3225 0.1113
Li ×1 at 0.0209 0.0223 0.0092
Li ×1 at 0.0156 0.0033 0.5000
Li ×1 at 0.6631 0.6662 0.6024
Cr ×1 at 0.3242 0.3397 0.5125
Cr ×1 at 0.1682 0.1701 0.7832
Cr ×1 at 0.6637 0.6584 0.0184
Cr ×1 at 0.8327 0.3333 0.2918
Cr ×1 at 0.3418 0.8238 0.2844
Sn ×1 at 0.6610 0.1673 0.7879
Sn ×1 at 0.1673 0.6626 0.7889
Sn ×1 at 0.8312 0.8272 0.2861
O ×1 at 0.6699 0.1791 0.3975
O ×1 at 0.4775 0.4818 0.6523
O ×1 at 0.3277 0.3263 0.9019
O ×1 at 0.0019 0.0053 0.6835
O ×1 at 0.0024 0.0058 0.1911
O ×1 at 0.1652 0.6758 0.4041
O ×1 at 0.4723 0.0416 0.6540
O ×1 at 0.0372 0.4774 0.6556
O ×1 at 0.8372 0.8353 0.9083
O ×1 at 0.1505 0.1810 0.3900
O ×1 at 0.9569 0.5041 0.1592
O ×1 at 0.5149 0.9535 0.1557
O ×1 at 0.6635 0.6570 0.3976
O ×1 at 0.8387 0.3295 0.8994
O ×1 at 0.5296 0.5103 0.1649
O ×1 at 0.3299 0.8384 0.9008
Volume 290.6 Å³ per formula unit, formation energy -1403 kcal/mol

---

### Li4Cr3Sn3Te2O16
Space group P1 (No. 1), 28 atoms in the conventional cell
Cell: a = 6.099 Å, b = 6.166 Å, c = 9.999 Å, α = 91.32 °, β = 90.46 °, γ = 119.46 °
Li ×1 at 0.6759 0.3503 0.8939
Li ×1 at 0.0025 0.0010 0.9879
Li ×1 at 0.9930 0.9871 0.4950
Li ×1 at 0.3255 0.6682 0.4121
Cr ×1 at 0.8247 0.6654 0.2092
Cr ×1 at 0.6685 0.8285 0.7123
Cr ×1 at 0.1696 0.8293 0.7120
Sn ×1 at 0.8320 0.1719 0.2179
Sn ×1 at 0.3326 0.1645 0.2179
Sn ×1 at 0.1691 0.3319 0.7138
Te ×1 at 0.6686 0.3543 0.4955
Te ×1 at 0.3531 0.7026 0.9804
O ×1 at 0.8419 0.1330 0.6080
O ×1 at 0.5082 0.0158 0.3277
O ×1 at 0.6604 0.3333 0.1103
O ×1 at 0.9937 0.9902 0.3135
O ×1 at 0.0033 0.9919 0.8093
O ×1 at 0.3064 0.1393 0.6034
O ×1 at 0.9500 0.4836 0.3451
O ×1 at 0.4872 0.4542 0.3653
O ×1 at 0.1496 0.3027 0.1139
O ×1 at 0.8422 0.6874 0.5953
O ×1 at 0.5024 0.5251 0.8231
O ×1 at 0.0364 0.5320 0.8272
O ×1 at 0.3338 0.6667 0.6113
O ×1 at 0.6924 0.8627 0.0882
O ×1 at 0.4843 0.9561 0.8402
O ×1 at 0.1928 0.8714 0.0783
Volume 327.3 Å³ per formula unit, formation energy -1219 kcal/mol

---

## MgCu3Sn4O12 polymorphs (±7 meV/atom)

A) Im-3, 218.8 Å³ per formula unit, relative energy 0 meV/atom; a = 7.592 Å
   Cu: 4 O at 1.96 Å
   Sn: 6 O at 2.04 Å
   O: 1 Cu at 1.96 Å, 2 Sn at 2.04 Å

B) Cm, 229.5 Å³ per formula unit, relative energy 110 meV/atom; a = 10.565 Å, b = 7.730 Å, c = 7.611 Å, β = 132.4 °
   Mg: 6 O at 1.99–2.38 Å
   Cu: 4 to 5 O at 1.92–2.36 Å
   Sn: 6 O at 2.01–2.12 Å
   O: 0 to 2 Cu at 1.92–2.36 Å, 2 Sn at 2.01–2.12 Å, 0 to 1 Mg at 1.99–2.38 Å

---

## CuSnO6 polymorphs (±1.2 kcal/mol)

A) P-4n2, 104.4 Å³ per formula unit, energy above the lowest 0.0 kcal/mol
   Cu: 4 O at 1.83–2.15 Å
   Sn: 6 O at 1.88–2.38 Å
   O: 1 O at 1.32 Å, 1 Sn at 2.38 Å
   O: 1 O at 1.32 Å, 1 Cu at 2.15 Å, 1 Sn at 2.23 Å
   O: 1 Cu at 1.83 Å, 1 Sn at 1.88 Å
B) P4_2/nnm, 115.8 Å³ per formula unit, energy above the lowest 6.4 kcal/mol
   Cu: 6 O at 1.82–2.32 Å
   Sn: 6 O at 1.86–2.34 Å
   O: 1 O at 1.32 Å, 1 Cu at 2.32 Å, 1 Sn at 2.34 Å
   O: 1 Cu at 1.82 Å, 1 Sn at 1.86 Å

---

## Isostructural GCu2Sn, G = Ti, Mn, Fe, Co and Ni, Fm-3m (No. 225) (±0.05 eV per atom)

| compound | a (Å) | volume per formula unit (Å³) | G–Cu distance (Å) | energy of formation (eV per formula unit) |
| --- | --- | --- | --- | --- |
| TiCu2Sn | 6.216 | 60.1 | 2.69 | -0.57 |
| MnCu2Sn | 6.203 | 59.7 | 2.69 | -0.18 |
| FeCu2Sn | 6.099 | 56.7 | 2.64 | 0.58 |
| CoCu2Sn | 6.022 | 54.6 | 2.61 | 0.41 |
| NiCu2Sn | 6.000 | 54.0 | 2.60 | -0.19 |

---

## Mg6CuSn polymorphs (±7 meV/atom)

1) Amm2, 166.9 Å³ per formula unit, energy above the lowest 0 meV/atom
   Mg: 1 Cu at 2.76 Å, 8 Mg at 3.05–3.14 Å, 2 Sn at 3.06 Å
   Mg: 10 Mg at 3.06–3.14 Å, 2 Cu at 3.11 Å
   Mg: 2 Cu at 2.91 Å, 8 Mg at 2.95–3.21 Å, 2 Sn at 3.05–3.23 Å
   Mg: 10 Mg at 3.05–3.19 Å, 2 Sn at 3.08 Å
   Cu: 8 Mg at 2.76–3.11 Å, 2 Sn at 3.37 Å
   Sn: 10 Mg at 3.05–3.23 Å, 2 Cu at 3.37 Å

2) Amm2, 165.4 Å³ per formula unit, energy above the lowest 5 meV/atom
   Mg: 2 Cu at 2.98–3.19 Å, 8 Mg at 3.05–3.21 Å, 2 Sn at 3.08 Å
   Mg: 8 Mg at 2.97–3.36 Å, 2 Cu at 3.02 Å, 2 Sn at 3.08 Å
   Mg: 2 Cu at 2.97 Å, 10 Mg at 2.97–3.20 Å
   Mg: 10 Mg at 3.05–3.18 Å, 2 Sn at 3.06 Å
   Cu: 10 Mg at 2.97–3.19 Å, 2 Sn at 3.18 Å
   Sn: 10 Mg at 3.06–3.09 Å, 2 Cu at 3.18 Å

---

## Isostructural XCu2Sn2, X = Pr, Sm, Gd and Lu, P4/nmm (No. 129) (±5 kJ/mol per atom)

{"compound": "PrCu2Sn2", "a (Å)": "4.392", "c (Å)": "10.589", "X–Sn distance (Å)": "3.33", "formation energy from the elements (kJ/mol)": "-267"}
{"compound": "SmCu2Sn2", "a (Å)": "4.353", "c (Å)": "10.631", "X–Sn distance (Å)": "3.30", "formation energy from the elements (kJ/mol)": "-247"}
{"compound": "GdCu2Sn2", "a (Å)": "4.319", "c (Å)": "10.688", "X–Sn distance (Å)": "3.27", "formation energy from the elements (kJ/mol)": "-228"}
{"compound": "LuCu2Sn2", "a (Å)": "4.198", "c (Å)": "11.041", "X–Sn distance (Å)": "3.17", "formation energy from the elements (kJ/mol)": "-162"}

---

## Mg14CuSnO16 polymorphs (±7 meV/atom)

A) Pmmm, 309.4 Å³ per formula unit, relative energy 0 meV/atom
   Mg: 6 O at 1.99–2.28 Å
   Cu: 6 O at 2.12–2.29 Å
   Sn: 6 O at 2.12–2.23 Å
   O: 4 to 6 Mg at 1.99–2.28 Å, 0 to 2 Cu at 2.12–2.29 Å, 0 to 2 Sn at 2.12–2.23 Å

B) P4/mmm, 309.0 Å³ per formula unit, relative energy 4 meV/atom
   Mg: 6 O at 2.00–2.26 Å
   Cu: 6 O at 2.11–2.27 Å
   Sn: 6 O at 2.11–2.19 Å
   O: 4 to 6 Mg at 2.00–2.26 Å, 0 to 2 Cu at 2.11–2.27 Å, 0 to 2 Sn at 2.11–2.19 Å

---

## Isostructural G2Cu4Sn5, G = Pr, Nd, Sm and Dy, I4mm (No. 107) (±1.2 kcal/mol per atom)

| compound | a (Å) | c (Å) | energy of formation (kcal/mol) |
| --- | --- | --- | --- |
| Pr2Cu4Sn5 | 4.392 | 24.908 | -86 |
| Nd2Cu4Sn5 | 4.385 | 24.804 | -84 |
| Sm2Cu4Sn5 | 4.372 | 24.664 | -82 |
| Dy2Cu4Sn5 | 4.344 | 24.407 | -76 |